## Polymorphs of CdO2 (computed, ±7 meV/atom)

a) R-3m, 38.6 Å³ per formula unit, relative energy 71 meV/atom
   Cd: 6 O at 2.29 Å
   O: 1 O at 1.48 Å, 3 Cd at 2.29 Å
b) Pa-3, 36.8 Å³ per formula unit, relative energy 0 meV/atom
   Cd: 6 O at 2.29 Å
   O: 1 O at 1.50 Å, 3 Cd at 2.29 Å
c) Cm, 56.1 Å³ per formula unit, relative energy 154 meV/atom
   Cd: 4 O at 2.19–2.21 Å
   O: 1 O at 1.21 Å
   O: 1 O at 1.21 Å
   O: 4 Cd at 2.19–2.21 Å

## Polymorphs of CdP2 (±1.9 kJ/mol)

a) P4_12_12, 68.6 Å³ per formula unit, energy above the lowest 0.1 kJ/mol
   Cd: 4 P at 2.53–2.58 Å
   P: 2 P at 2.17–2.21 Å, 2 Cd at 2.58 Å
   P: 2 P at 2.17–2.21 Å, 2 Cd at 2.53–2.58 Å

b) P4_32_12, 68.6 Å³ per formula unit, energy above the lowest 0.1 kJ/mol
   Cd: 4 P at 2.53–2.58 Å
   P: 2 P at 2.17–2.21 Å, 2 Cd at 2.58 Å
   P: 2 P at 2.17–2.21 Å, 2 Cd at 2.53–2.58 Å

c) Pna2_1, 68.7 Å³ per formula unit, energy above the lowest 0.0 kJ/mol
   Cd: 4 P at 2.53–2.59 Å
   P: 2 P at 2.17–2.20 Å, 2 Cd at 2.57–2.59 Å
   P: 2 P at 2.17–2.20 Å, 2 Cd at 2.53–2.57 Å

## Polymorphs of CdP2O6 (±6 kJ/mol)

A) Pbca, 113.7 Å³ per formula unit, relative energy 0.0 kJ/mol
   Cd: 6 O at 2.17–2.42 Å
   P: 4 O at 1.48–1.60 Å
   O: 1 to 2 P at 1.48–1.60 Å, 0 to 2 Cd at 2.17–2.42 Å

B) P2_12_12_1, 114.8 Å³ per formula unit, relative energy 17.7 kJ/mol
   Cd: 6 O at 2.18–2.43 Å
   P: 4 O at 1.47–1.59 Å
   O: 1 to 2 P at 1.47–1.59 Å, 0 to 2 Cd at 2.18–2.43 Å

C) C2/c, 120.2 Å³ per formula unit, relative energy 7.9 kJ/mol
   Cd: 6 O at 2.19–2.36 Å
   P: 4 O at 1.46–1.60 Å
   O: 1 to 2 P at 1.46–1.60 Å, 0 to 2 Cd at 2.19–2.36 Å

## Polymorphs of CdPS3 (±0.8 kcal/mol)

a) R-3, 106.8 Å³ per formula unit, relative energy 0.0 kcal/mol; a = 6.186 Å, c = 19.341 Å
   Cd (0.000, 0.000, 0.329): 6 S at 2.69–2.73 Å
   P (0.000, 0.000, 0.057): 3 S at 2.03 Å, 1 P at 2.21 Å
   S (0.309, 0.990, 0.087): 1 P at 2.03 Å, 2 Cd at 2.69–2.73 Å
b) C2/m, 107.7 Å³ per formula unit, relative energy 0.0 kcal/mol; a = 6.183 Å, b = 10.710 Å, c = 6.811 Å, β = 107.2 °
   Cd (0.500, 0.168, 0.500): 6 S at 2.70–2.72 Å
   P (0.055, 0.000, 0.671): 3 S at 2.03 Å, 1 P at 2.22 Å
   S (0.741, 0.343, 0.760): 1 P at 2.03 Å, 2 Cd at 2.70–2.72 Å
   S (0.733, 0.500, 0.244): 1 P at 2.03 Å, 2 Cd at 2.70 Å